# Crystal structures (computed, machine-learned potential, ±0.9 kcal/mol per atom)

### Cs4UGe8O20
Space group P2_1/c (No. 14), 66 atoms in the conventional cell
Cell: a = 7.434 Å, b = 12.367 Å, c = 14.218 Å, β = 121.21 °
Cs ×4 at 0.1672 0.4204 0.1692; neighbours 11 O at 3.04–3.89 Å
Cs ×4 at 0.1928 0.4421 0.6779; neighbours 11 O at 3.01–4.00 Å
U ×2 at 0.5000 0.5000 0.5000; neighbours 6 O at 2.19–2.29 Å
Ge ×4 at 0.5363 0.1082 0.5020; neighbours 5 O at 1.78–1.88 Å, 1 Ge at 2.73 Å
Ge ×4 at 0.8555 0.7361 0.5740; neighbours 4 O at 1.72–1.77 Å
Ge ×4 at 0.7057 0.2701 0.4001; neighbours 4 O at 1.71–1.78 Å
Ge ×4 at 0.7500 0.2768 0.6951; neighbours 4 O at 1.72–1.79 Å
O ×4 at 0.7592 0.2008 0.5955; neighbours 2 Ge at 1.73–1.88 Å, 1 Cs at 3.04 Å
O ×4 at 0.6404 0.8104 0.4777; neighbours 2 Ge at 1.73–1.79 Å, 1 Cs at 3.37 Å
O ×4 at 0.5655 0.1526 0.3891; neighbours 2 Ge at 1.75–1.81 Å, 2 Cs at 3.07–3.82 Å
O ×4 at 0.6675 0.9946 0.5868; neighbours 2 Ge at 1.78–1.88 Å, 2 Cs at 3.01–3.43 Å
O ×4 at 0.0221 0.2972 0.7955; neighbours 2 Ge at 1.76–1.79 Å, 3 Cs at 3.13–3.89 Å
O ×4 at 0.0212 0.7509 0.5197; neighbours 2 Ge at 1.76 Å, 2 Cs at 3.11–3.39 Å
O ×4 at 0.8003 0.6022 0.5798; neighbours 1 Ge at 1.72 Å, 1 U at 2.29 Å, 3 Cs at 3.19–3.73 Å
O ×4 at 0.6505 0.2036 0.7649; neighbours 2 Ge at 1.76 Å, 2 Cs at 3.39–3.47 Å
O ×4 at 0.6334 0.3897 0.4314; neighbours 1 Ge at 1.71 Å, 1 U at 2.19 Å, 3 Cs at 3.24–3.86 Å
O ×4 at 0.6376 0.4027 0.6554; neighbours 1 Ge at 1.72 Å, 1 U at 2.24 Å, 3 Cs at 3.06–4.00 Å
Volume 559.0 Å³ per formula unit, formation energy -1698 kcal/mol

### Cs4GeP4S12
Space group C2/c (No. 15), 84 atoms in the conventional cell
Cell: a = 12.448 Å, b = 8.265 Å, c = 23.992 Å, β = 101.50 °
Cs ×8 at 0.1912 0.0146 0.0505; neighbours 10 S at 3.55–3.98 Å
Cs ×8 at 0.4094 0.0550 0.3119; neighbours 10 S at 3.36–4.03 Å
Ge ×4 at 0.5000 0.5062 0.2500; neighbours 4 S at 2.21–2.24 Å
P ×8 at 0.5860 0.6839 0.3693; neighbours 3 S at 1.96–2.14 Å, 1 P at 2.23 Å
P ×8 at 0.8550 0.9293 0.1156; neighbours 3 S at 1.97–2.18 Å, 1 P at 2.23 Å
S ×8 at 0.5607 0.7732 0.4412; neighbours 1 P at 1.96 Å, 4 Cs at 3.65–4.03 Å
S ×8 at 0.6771 0.8048 0.3244; neighbours 1 P at 1.98 Å, 4 Cs at 3.57–3.88 Å
S ×8 at 0.5698 0.6332 0.1842; neighbours 1 P at 2.14 Å, 1 Ge at 2.21 Å, 2 Cs at 3.50–3.93 Å
S ×8 at 0.7001 0.9373 0.0773; neighbours 1 P at 1.97 Å, 3 Cs at 3.36–3.61 Å
S ×8 at 0.4550 0.2981 0.0801; neighbours 1 P at 1.97 Å, 4 Cs at 3.44–3.98 Å
S ×8 at 0.8614 0.8557 0.2034; neighbours 1 P at 2.18 Å, 1 Ge at 2.24 Å, 3 Cs at 3.56–3.86 Å
Volume 604.7 Å³ per formula unit, formation energy -408 kcal/mol